## Relaxed crystal structures (computed, ±0.05 eV/atom)

Fe4H3P3O15
Space group C2/c (No. 15), 100 atoms in the conventional cell
Cell: a = 19.430 Å, b = 7.394 Å, c = 7.403 Å, β = 102.36 °
Fe ×8 at 0.1692 0.0128 0.3564; neighbours 6 O at 1.90–2.13 Å
Fe ×8 at 0.4229 0.2239 0.3412; neighbours 6 O at 1.89–2.13 Å
P ×4 at 0.5000 0.3820 0.7500; neighbours 4 O at 1.51–1.55 Å
P ×8 at 0.3304 0.1383 0.9107; neighbours 4 O at 1.51–1.55 Å
H ×4 at 0.0000 0.4940 0.2500; neighbours 1 O at 0.97 Å
H ×8 at 0.2067 0.2048 0.6282; neighbours 1 O at 0.98 Å
O ×8 at 0.2659 0.9596 0.4472; neighbours 1 P at 1.52 Å, 1 Fe at 1.90 Å
O ×8 at 0.0630 0.9955 0.2344; neighbours 1 P at 1.55 Å, 2 Fe at 2.07–2.12 Å
O ×4 at 0.0000 0.3747 0.7500; neighbours 1 H at 0.97 Å, 2 Fe at 1.91 Å
O ×8 at 0.1646 0.1284 0.6030; neighbours 1 H at 0.98 Å, 3 Fe at 2.03–2.13 Å
O ×8 at 0.4783 0.2612 0.5829; neighbours 1 P at 1.51 Å, 1 Fe at 1.90 Å
O ×8 at 0.3861 0.0046 0.8834; neighbours 1 P at 1.51 Å, 1 Fe at 1.89 Å
O ×8 at 0.1911 0.7606 0.7587; neighbours 1 P at 1.53 Å, 1 Fe at 1.91 Å
O ×8 at 0.3608 0.7397 0.5791; neighbours 1 P at 1.55 Å, 2 Fe at 2.04–2.07 Å
Volume 259.7 Å³ per formula unit, formation energy -1.995 eV/atom

CsRb2IrF6
Space group Fm-3m (No. 225), 40 atoms in the conventional cell
Cell: a = 9.412 Å
Cs ×4 at 0.0000 0.0000 0.5000; neighbours 6 F at 2.70 Å
Rb ×8 at 0.2500 0.2500 0.7500; neighbours 12 F at 3.35 Å
Ir ×4 at 0.0000 0.0000 0.0000; neighbours 6 F at 2.00 Å
F ×24 at 0.7126 0.0000 0.5000; neighbours 1 Ir at 2.00 Å, 1 Cs at 2.70 Å, 4 Rb at 3.35 Å
Volume 208.4 Å³ per formula unit, formation energy -2.387 eV/atom
Same arrangement of atoms: Ba2SrIrO6, CsRb2ErCl6

Rb3CeCl6
Space group Fm-3m (No. 225), 40 atoms in the conventional cell
Cell: a = 11.502 Å
Rb ×8 at 0.7500 0.7500 0.7500; neighbours 12 Cl at 4.07 Å
Rb ×4 at 0.5000 0.0000 0.0000; neighbours 6 Cl at 3.03 Å
Ce ×4 at 0.5000 0.5000 0.0000; neighbours 6 Cl at 2.72 Å
Cl ×24 at 0.7363 0.0000 0.5000; neighbours 1 Ce at 2.72 Å, 5 Rb at 3.03–4.07 Å
Volume 380.4 Å³ per formula unit, formation energy -2.364 eV/atom
Same arrangement of atoms: Rb3BiF6, K3SbF6, Rb3InCl6, Cs3SbBr6